Crystal structure (computed, from a machine-learned potential, ±0.7 kcal/mol per atom)

### Al2O3
Space group P1 (No. 1), 100 atoms in the conventional cell
Cell: a = 10.082 Å, b = 10.278 Å, c = 10.617 Å, α = 84.46 °, β = 88.90 °, γ = 87.40 °
Al: neighbours 3 to 6 O at 1.66–2.25 Å
O: neighbours 2 to 4 Al at 1.66–2.25 Å
Volume 54.7 Å³ per formula unit, formation energy -371 kcal/mol